Relaxed crystal structure (calculated, from a machine-learned potential, ±0.03 eV/atom)

### Na3Mg5NbS9O36
Space group P3c1 (No. 158), 108 atoms in the conventional cell
Cell: a = 8.559 Å, c = 21.879 Å
Na ×2; neighbours 6 O at 2.36–2.51 Å
Na ×2; neighbours 6 O at 2.40 Å
Na ×2; neighbours 6 O at 2.33–2.64 Å
Mg ×2; neighbours 6 O at 2.01–2.06 Å
Mg ×2; neighbours 6 O at 2.02–2.08 Å
Mg ×2; neighbours 6 O at 1.97–2.14 Å
Mg ×2; neighbours 6 O at 1.98–2.18 Å
Mg ×2; neighbours 6 O at 2.01–2.03 Å
Nb ×2; neighbours 6 O at 1.93–1.97 Å
S ×6; neighbours 4 O at 1.44–1.55 Å
S ×6; neighbours 4 O at 1.46 Å
S ×6; neighbours 4 O at 1.43–1.55 Å
O ×6; neighbours 1 S at 1.45 Å, 1 Mg at 2.01 Å
O ×6; neighbours 1 S at 1.44 Å, 1 Mg at 2.08 Å
O ×6; neighbours 1 S at 1.46 Å, 1 Mg at 1.97 Å
O ×6; neighbours 1 S at 1.46 Å, 1 Mg at 1.98 Å
O ×6; neighbours 1 S at 1.43 Å, 1 Mg at 2.03 Å
O ×6; neighbours 1 S at 1.55 Å, 1 Nb at 1.93 Å
O ×6; neighbours 1 S at 1.45 Å, 1 Mg at 2.06 Å, 1 Na at 2.51 Å
O ×6; neighbours 1 S at 1.47 Å, 1 Mg at 2.02 Å, 1 Na at 2.36 Å
O ×6; neighbours 1 S at 1.45 Å, 1 Mg at 2.14 Å, 1 Na at 2.41 Å
O ×6; neighbours 1 S at 1.45 Å, 1 Mg at 2.18 Å, 1 Na at 2.40 Å
O ×6; neighbours 1 S at 1.47 Å, 1 Mg at 2.01 Å, 1 Na at 2.33 Å
O ×6; neighbours 1 S at 1.55 Å, 1 Nb at 1.97 Å, 1 Na at 2.64 Å
Volume 694.0 Å³ per formula unit, formation energy -2.119 eV/atom
Same arrangement of atoms: Na3Ca5NbS9O36, Na3Zn5TaS9O36

* * *

Crystal structures of NaMg14Nb (±2 kcal/mol)

a) P-6m2, 357.7 Å³ per formula unit, relative energy 3.8 kcal/mol
   Na: 12 Mg at 3.19 Å
   Mg: 10 Mg at 3.13–3.24 Å, 2 Na at 3.19 Å
   Mg: 10 Mg at 3.06–3.19 Å, 2 Nb at 3.19 Å
   Mg: 1 Nb at 3.02 Å, 10 Mg at 3.06–3.27 Å, 1 Na at 3.20 Å
   Mg: 12 Mg at 3.13–3.19 Å
   Nb: 12 Mg at 3.02–3.19 Å
b) P4/mmm, 358.0 Å³ per formula unit, relative energy 0.0 kcal/mol
   Na: 12 Mg at 3.16–3.21 Å
   Mg: 12 Mg at 3.16–3.27 Å
   Mg: 12 Mg at 3.12–3.16 Å
   Mg: 8 Mg at 3.14 Å, 2 Nb at 3.16 Å, 2 Na at 3.16 Å
   Mg: 12 Mg at 3.16–3.19 Å
   Mg: 10 Mg at 3.01–3.31 Å, 1 Nb at 3.06 Å, 1 Na at 3.21 Å
   Nb: 12 Mg at 3.06–3.16 Å

* * *

Crystal structures of NaNbO2 (±7 meV/atom)

1) R-3m, 43.4 Å³ per formula unit, energy above the lowest 228 meV/atom
   Na: 6 O at 2.31 Å
   Nb: 6 O at 2.16 Å
   O: 3 Nb at 2.16 Å, 3 Na at 2.31 Å
2) P6_3/mmc, 43.1 Å³ per formula unit, energy above the lowest 0 meV/atom
   Na: 6 O at 2.31 Å
   Nb: 6 O at 2.14 Å
   O: 3 Nb at 2.14 Å, 3 Na at 2.31 Å

* * *

Relaxed crystal structures (±0.7 kcal/mol per atom)

NaZrNbSiP2O12
Space group Cc (No. 9), 216 atoms in the conventional cell
Cell: a = 15.227 Å, b = 8.793 Å, c = 22.285 Å, β = 90.11 °
Na ×4 at 0.4963 0.5042 0.4993; neighbours 6 O at 2.41–2.59 Å
Na ×4 at 0.3296 0.9996 0.8330; neighbours 6 O at 2.41–2.63 Å
Na ×4 at 0.6675 0.9947 0.1659; neighbours 6 O at 2.44–2.56 Å
Zr ×4 at 0.0012 0.0010 0.3569; neighbours 6 O at 1.97–2.11 Å
Zr ×4 at 0.3325 0.0055 0.6904; neighbours 6 O at 1.94–2.14 Å
Zr ×4 at 0.6691 0.9989 0.0237; neighbours 6 O at 1.94–2.14 Å
Nb ×4 at 0.4999 0.5029 0.6443; neighbours 6 O at 1.89–2.03 Å
Nb ×4 at 0.3336 0.9972 0.9778; neighbours 6 O at 1.89–2.03 Å
Nb ×4 at 0.6690 0.0067 0.3110; neighbours 6 O at 1.85–2.09 Å
Si ×4 at 0.6445 0.3508 0.2508; neighbours 4 O at 1.58–1.65 Å
Si ×4 at 0.3360 0.2938 0.5837; neighbours 4 O at 1.59–1.66 Å
Si ×4 at 0.8124 0.8480 0.9180; neighbours 4 O at 1.59–1.68 Å
P ×4 at 0.5061 0.7888 0.2496; neighbours 4 O at 1.51–1.56 Å
P ×4 at 0.8540 0.8597 0.2500; neighbours 4 O at 1.51–1.56 Å
P ×4 at 0.4754 0.8514 0.5833; neighbours 4 O at 1.50–1.56 Å
P ×4 at 0.1862 0.8636 0.5837; neighbours 4 O at 1.51–1.55 Å
P ×4 at 0.6702 0.2874 0.9168; neighbours 4 O at 1.51–1.54 Å
P ×4 at 0.5199 0.8624 0.9162; neighbours 4 O at 1.50–1.56 Å
O ×4 at 0.4955 0.6932 0.3053; neighbours 1 P at 1.51 Å, 1 Zr at 2.04 Å
O ×4 at 0.0958 0.9099 0.3089; neighbours 1 Si at 1.58 Å, 1 Zr at 1.97 Å
O ×4 at 0.4047 0.4045 0.3053; neighbours 1 P at 1.51 Å, 1 Zr at 2.05 Å
O ×4 at 0.5103 0.3169 0.6934; neighbours 1 P at 1.56 Å, 1 Nb at 1.97 Å
O ×4 at 0.9005 0.0776 0.6929; neighbours 1 P at 1.56 Å, 1 Nb at 1.98 Å
O ×4 at 0.5844 0.6069 0.6913; neighbours 1 Si at 1.65 Å, 1 Nb at 1.89 Å
O ×4 at 0.3309 0.1869 0.6410; neighbours 1 Si at 1.59 Å, 1 Zr at 1.94 Å
O ×4 at 0.4284 0.9037 0.6387; neighbours 1 P at 1.50 Å, 1 Zr at 2.07 Å
O ×4 at 0.2377 0.8962 0.6401; neighbours 1 P at 1.51 Å, 1 Zr at 2.06 Å
O ×4 at 0.3439 0.8181 0.0240; neighbours 1 Si at 1.66 Å, 1 Nb at 1.89 Å
O ×4 at 0.2358 0.0749 0.0280; neighbours 1 P at 1.55 Å, 1 Nb at 1.99 Å
O ×4 at 0.4204 0.1096 0.0263; neighbours 1 P at 1.56 Å, 1 Nb at 1.97 Å
O ×4 at 0.6625 0.1928 0.9730; neighbours 1 P at 1.51 Å, 1 Zr at 2.05 Å
O ×4 at 0.7620 0.9112 0.9750; neighbours 1 Si at 1.59 Å, 1 Zr at 1.94 Å
O ×4 at 0.5706 0.9025 0.9718; neighbours 1 P at 1.50 Å, 1 Zr at 2.07 Å
O ×4 at 0.6768 0.8140 0.3606; neighbours 1 P at 1.54 Å, 1 Nb at 2.03 Å
O ×4 at 0.5671 0.0742 0.3596; neighbours 1 P at 1.56 Å, 1 Nb at 1.99 Å
O ×4 at 0.7515 0.1054 0.3580; neighbours 1 Si at 1.68 Å, 1 Nb at 1.85 Å
O ×4 at 0.5914 0.6071 0.4141; neighbours 1 P at 1.52 Å, 1 Zr at 2.09 Å, 1 Na at 2.56 Å
O ×4 at 0.5079 0.3085 0.4130; neighbours 1 P at 1.52 Å, 1 Zr at 2.11 Å, 1 Na at 2.59 Å
O ×4 at 0.9081 0.0808 0.4148; neighbours 1 Si at 1.59 Å, 1 Zr at 2.04 Å, 1 Na at 2.41 Å
O ×4 at 0.4249 0.3963 0.5875; neighbours 1 Si at 1.63 Å, 1 Nb at 1.94 Å, 1 Na at 2.44 Å
O ×4 at 0.4838 0.6766 0.5852; neighbours 1 P at 1.54 Å, 1 Nb at 2.03 Å, 1 Na at 2.45 Å
O ×4 at 0.0965 0.9445 0.5857; neighbours 1 P at 1.54 Å, 1 Nb at 2.03 Å, 1 Na at 2.51 Å
O ×4 at 0.4290 0.1024 0.7456; neighbours 1 P at 1.52 Å, 1 Zr at 2.10 Å, 1 Na at 2.63 Å
O ×4 at 0.3453 0.8113 0.7476; neighbours 1 P at 1.51 Å, 1 Zr at 2.14 Å, 1 Na at 2.54 Å
O ×4 at 0.2412 0.0801 0.7488; neighbours 1 Si at 1.60 Å, 1 Zr at 2.02 Å, 1 Na at 2.41 Å
O ×4 at 0.2545 0.8847 0.9197; neighbours 1 P at 1.54 Å, 1 Nb at 2.03 Å, 1 Na at 2.46 Å
O ×4 at 0.3159 0.1636 0.9211; neighbours 1 Si at 1.62 Å, 1 Nb at 1.95 Å, 1 Na at 2.44 Å
O ×4 at 0.4286 0.9386 0.9186; neighbours 1 P at 1.54 Å, 1 Nb at 2.03 Å, 1 Na at 2.49 Å
O ×4 at 0.7511 0.0996 0.0825; neighbours 1 Si at 1.60 Å, 1 Zr at 2.01 Å, 1 Na at 2.44 Å
O ×4 at 0.6704 0.8063 0.0797; neighbours 1 P at 1.52 Å, 1 Zr at 2.10 Å, 1 Na at 2.54 Å
O ×4 at 0.5654 0.0768 0.0803; neighbours 1 P at 1.51 Å, 1 Zr at 2.14 Å, 1 Na at 2.56 Å
O ×4 at 0.5918 0.8791 0.2520; neighbours 1 P at 1.53 Å, 1 Nb at 2.09 Å, 1 Na at 2.46 Å
O ×4 at 0.6500 0.1640 0.2540; neighbours 1 Si at 1.65 Å, 1 Nb at 1.90 Å, 1 Na at 2.48 Å
O ×4 at 0.7622 0.9330 0.2523; neighbours 1 P at 1.54 Å, 1 Nb at 2.04 Å, 1 Na at 2.46 Å
Volume 248.6 Å³ per formula unit, formation energy -1215 kcal/mol

---

NaSn3NbP6O24
Space group P3 (No. 143), 105 atoms in the conventional cell
Cell: a = 8.461 Å, c = 22.503 Å
Na ×1 at 0.0000 0.0000 0.9992; neighbours 6 O at 2.45–2.57 Å
Na ×1 at 0.6667 0.3333 0.8347; neighbours 6 O at 2.57–2.62 Å
Na ×1 at 0.6667 0.3333 0.3323; neighbours 6 O at 2.47 Å
Nb ×1 at 0.0000 0.0000 0.6499; neighbours 6 O at 1.94 Å
Nb ×1 at 0.0000 0.0000 0.1457; neighbours 6 O at 1.93–1.98 Å
Nb ×1 at 0.3333 0.6667 0.5197; neighbours 6 O at 1.94 Å
Sn ×1 at 0.0000 0.0000 0.3552; neighbours 6 O at 2.01 Å
Sn ×1 at 0.0000 0.0000 0.8570; neighbours 6 O at 2.00–2.02 Å
Sn ×1 at 0.6667 0.3333 0.6847; neighbours 6 O at 2.02 Å
Sn ×1 at 0.6667 0.3333 0.1884; neighbours 6 O at 1.98–2.02 Å
Sn ×1 at 0.6667 0.3333 0.9813; neighbours 6 O at 2.02 Å
Sn ×1 at 0.6667 0.3333 0.4768; neighbours 6 O at 2.00–2.02 Å
Sn ×1 at 0.3333 0.6667 0.0198; neighbours 6 O at 2.00 Å
Sn ×1 at 0.3333 0.6667 0.3091; neighbours 6 O at 2.01 Å
Sn ×1 at 0.3333 0.6667 0.8105; neighbours 6 O at 2.01 Å
P ×3 at 0.2907 0.0055 0.2523; neighbours 4 O at 1.51–1.55 Å
P ×3 at 0.2937 0.2899 0.7524; neighbours 4 O at 1.51–1.54 Å
P ×3 at 0.9507 0.3352 0.5831; neighbours 4 O at 1.51–1.54 Å
P ×3 at 0.9530 0.6206 0.0829; neighbours 4 O at 1.51–1.55 Å
P ×3 at 0.6244 0.6686 0.9173; neighbours 4 O at 1.52–1.54 Å
P ×3 at 0.6174 0.9574 0.4123; neighbours 4 O at 1.52–1.55 Å
O ×3 at 0.2216 0.0706 0.3038; neighbours 1 P at 1.52 Å, 1 Sn at 2.02 Å
O ×3 at 0.2079 0.1911 0.8100; neighbours 1 P at 1.51 Å, 1 Sn at 2.00 Å
O ×3 at 0.7939 0.9498 0.7009; neighbours 1 P at 1.54 Å, 1 Nb at 1.95 Å
O ×3 at 0.8163 0.8089 0.1945; neighbours 1 P at 1.55 Å, 1 Nb at 1.93 Å
O ×3 at 0.8882 0.4117 0.6330; neighbours 1 P at 1.52 Å, 1 Sn at 2.02 Å
O ×3 at 0.8676 0.5265 0.1410; neighbours 1 P at 1.51 Å, 1 Sn at 1.98 Å
O ×3 at 0.4432 0.2602 0.0315; neighbours 1 P at 1.53 Å, 1 Sn at 2.02 Å
O ×3 at 0.4540 0.1608 0.5268; neighbours 1 P at 1.51 Å, 1 Sn at 2.00 Å
O ×3 at 0.5531 0.7278 0.9697; neighbours 1 P at 1.52 Å, 1 Sn at 2.01 Å
O ×3 at 0.5160 0.8589 0.4698; neighbours 1 P at 1.55 Å, 1 Nb at 1.94 Å
O ×3 at 0.1112 0.5956 0.3604; neighbours 1 P at 1.52 Å, 1 Sn at 2.02 Å
O ×3 at 0.1336 0.4668 0.8590; neighbours 1 P at 1.52 Å, 1 Sn at 2.01 Å
O ×3 at 0.0757 0.8526 0.4056; neighbours 1 P at 1.52 Å, 1 Sn at 2.01 Å
O ×3 at 0.9781 0.1709 0.9147; neighbours 1 P at 1.53 Å, 1 Sn at 2.02 Å, 1 Na at 2.45 Å
O ×3 at 0.9453 0.1583 0.6022; neighbours 1 P at 1.54 Å, 1 Nb at 1.94 Å
O ×3 at 0.0144 0.8256 0.0906; neighbours 1 P at 1.55 Å, 1 Nb at 1.98 Å, 1 Na at 2.57 Å
O ×3 at 0.7384 0.1949 0.7412; neighbours 1 P at 1.53 Å, 1 Sn at 2.02 Å, 1 Na at 2.62 Å
O ×3 at 0.6482 0.5063 0.2464; neighbours 1 P at 1.52 Å, 1 Sn at 2.02 Å, 1 Na at 2.48 Å
O ×3 at 0.5980 0.4760 0.9247; neighbours 1 P at 1.54 Å, 1 Sn at 2.03 Å, 1 Na at 2.57 Å
O ×3 at 0.6824 0.1603 0.4185; neighbours 1 P at 1.53 Å, 1 Sn at 2.02 Å, 1 Na at 2.47 Å
O ×3 at 0.4022 0.5182 0.0714; neighbours 1 P at 1.51 Å, 1 Sn at 2.00 Å
O ×3 at 0.3258 0.8499 0.5699; neighbours 1 P at 1.53 Å, 1 Nb at 1.95 Å
O ×3 at 0.2554 0.8123 0.2590; neighbours 1 P at 1.51 Å, 1 Sn at 2.01 Å
O ×3 at 0.3554 0.4904 0.7561; neighbours 1 P at 1.51 Å, 1 Sn at 2.01 Å
Volume 465.1 Å³ per formula unit, formation energy -1980 kcal/mol

---

NaTi3NbP6O24
Space group P3 (No. 143), 105 atoms in the conventional cell
Cell: a = 8.498 Å, c = 21.855 Å
Na ×1 at 0.0000 0.0000 0.9979; neighbours 6 O at 2.39–2.48 Å
Na ×1 at 0.6667 0.3333 0.8342; neighbours 6 O at 2.46–2.49 Å
Na ×1 at 0.6667 0.3333 0.3316; neighbours 6 O at 2.43–2.47 Å
Ti ×1 at 0.0000 0.0000 0.3578; neighbours 6 O at 1.91–1.96 Å
Ti ×1 at 0.0000 0.0000 0.8579; neighbours 6 O at 1.91–1.94 Å
Ti ×1 at 0.6667 0.3333 0.6900; neighbours 6 O at 1.92–1.94 Å
Ti ×1 at 0.6667 0.3333 0.1875; neighbours 6 O at 1.89–1.97 Å
Ti ×1 at 0.6667 0.3333 0.9762; neighbours 6 O at 1.92–1.95 Å
Ti ×1 at 0.6667 0.3333 0.4752; neighbours 6 O at 1.91–1.93 Å
Ti ×1 at 0.3333 0.6667 0.0243; neighbours 6 O at 1.93 Å
Ti ×1 at 0.3333 0.6667 0.3069; neighbours 6 O at 1.90–1.96 Å
Ti ×1 at 0.3333 0.6667 0.8102; neighbours 6 O at 1.92 Å
Nb ×1 at 0.0000 0.0000 0.6446; neighbours 6 O at 1.94 Å
Nb ×1 at 0.0000 0.0000 0.1442; neighbours 6 O at 1.92–1.98 Å
Nb ×1 at 0.3333 0.6667 0.5231; neighbours 6 O at 1.94 Å
P ×3 at 0.2905 0.0045 0.2523; neighbours 4 O at 1.51–1.56 Å
P ×3 at 0.2893 0.2879 0.7530; neighbours 4 O at 1.50–1.54 Å
P ×3 at 0.9460 0.3350 0.5836; neighbours 4 O at 1.51–1.53 Å
P ×3 at 0.9514 0.6161 0.0817; neighbours 4 O at 1.51–1.55 Å
P ×3 at 0.6193 0.6684 0.9174; neighbours 4 O at 1.52–1.54 Å
P ×3 at 0.6173 0.9548 0.4131; neighbours 4 O at 1.51–1.55 Å
O ×3 at 0.2064 0.0508 0.3053; neighbours 1 P at 1.51 Å, 1 Ti at 1.96 Å
O ×3 at 0.1977 0.1737 0.8094; neighbours 1 P at 1.52 Å, 1 Ti at 1.91 Å
O ×3 at 0.7998 0.9664 0.6967; neighbours 1 P at 1.54 Å, 1 Nb at 1.95 Å
O ×3 at 0.8081 0.8170 0.1930; neighbours 1 P at 1.56 Å, 1 Nb at 1.92 Å
O ×3 at 0.8693 0.3797 0.6392; neighbours 1 P at 1.51 Å, 1 Ti at 1.92 Å
O ×3 at 0.8559 0.5144 0.1399; neighbours 1 P at 1.52 Å, 1 Ti at 1.89 Å
O ×3 at 0.4645 0.2947 0.0258; neighbours 1 P at 1.52 Å, 1 Ti at 1.92 Å
O ×3 at 0.4731 0.1606 0.5256; neighbours 1 P at 1.51 Å, 1 Ti at 1.91 Å
O ×3 at 0.5331 0.6973 0.9741; neighbours 1 P at 1.52 Å, 1 Ti at 1.93 Å
O ×3 at 0.5251 0.8488 0.4721; neighbours 1 P at 1.55 Å, 1 Nb at 1.94 Å
O ×3 at 0.1271 0.6156 0.3596; neighbours 1 P at 1.51 Å, 1 Ti at 1.96 Å
O ×3 at 0.1409 0.4866 0.8597; neighbours 1 P at 1.52 Å, 1 Ti at 1.92 Å
O ×3 at 0.0508 0.8431 0.4056; neighbours 1 P at 1.52 Å, 1 Ti at 1.91 Å
O ×3 at 0.0177 0.1870 0.9134; neighbours 1 P at 1.53 Å, 1 Ti at 1.94 Å, 1 Na at 2.39 Å
O ×3 at 0.9513 0.1593 0.5941; neighbours 1 P at 1.53 Å, 1 Nb at 1.94 Å
O ×3 at 0.9878 0.8130 0.0871; neighbours 1 P at 1.55 Å, 1 Nb at 1.98 Å, 1 Na at 2.48 Å
O ×3 at 0.7117 0.1799 0.7441; neighbours 1 P at 1.53 Å, 1 Ti at 1.94 Å, 1 Na at 2.49 Å
O ×3 at 0.6709 0.5142 0.2446; neighbours 1 P at 1.52 Å, 1 Ti at 1.97 Å, 1 Na at 2.43 Å
O ×3 at 0.6286 0.4928 0.9220; neighbours 1 P at 1.54 Å, 1 Ti at 1.95 Å, 1 Na at 2.46 Å
O ×3 at 0.6590 0.1507 0.4207; neighbours 1 P at 1.53 Å, 1 Ti at 1.93 Å, 1 Na at 2.47 Å
O ×3 at 0.3793 0.5097 0.0755; neighbours 1 P at 1.51 Å, 1 Ti at 1.93 Å
O ×3 at 0.3459 0.8579 0.5753; neighbours 1 P at 1.53 Å, 1 Nb at 1.94 Å
O ×3 at 0.2806 0.8221 0.2593; neighbours 1 P at 1.52 Å, 1 Ti at 1.90 Å
O ×3 at 0.3228 0.4787 0.7585; neighbours 1 P at 1.50 Å, 1 Ti at 1.92 Å
Volume 455.6 Å³ per formula unit, formation energy -2247 kcal/mol

---

Na2Y3Nb5P12O48
Space group P1 (No. 1), 210 atoms in the conventional cell
Cell: a = 8.705 Å, b = 15.054 Å, c = 22.827 Å, α = 90.08 °, β = 90.01 °, γ = 90.03 °
Na: neighbours 5 to 7 O at 2.22–2.85 Å
Y: neighbours 6 to 7 O at 2.14–2.82 Å
Nb: neighbours 6 O at 1.88–2.08 Å
P: neighbours 4 O at 1.47–1.61 Å
O: neighbours 1 P at 1.47–1.61 Å, 0 to 2 Y at 2.14–2.82 Å, 0 to 1 Nb at 1.88–2.08 Å, 0 to 1 Na at 2.22–2.85 Å
Volume 997.1 Å³ per formula unit, formation energy -4556 kcal/mol

* * *

Isostructural NaGNbP3O12, G = Al, Ga and In, R3c (No. 161) (±3 kJ/mol per atom)

- NaAlNbP3O12: a 8.467 Å, c 21.676 Å, formation energy from the elements −4830 kJ/mol
- NaGaNbP3O12: a 8.535 Å, c 21.781 Å, formation energy from the elements −4503 kJ/mol
- NaInNbP3O12: a 8.734 Å, c 22.038 Å, formation energy from the elements −4410 kJ/mol

* * *

Crystal structures of NaNbS6 (±5 kJ/mol)

A) P-1, 186.5 Å³ per formula unit, relative energy 200.5 kJ/mol
   Na: 7 to 8 S at 2.76–3.53 Å
   Nb: 6 S at 2.29–2.64 Å
   S: 0 to 2 Nb at 2.29–2.64 Å, 0 to 2 S at 2.01–2.08 Å, 0 to 3 Na at 2.76–3.53 Å

B) Cc, 164.9 Å³ per formula unit, relative energy 0.0 kJ/mol
   Na: 9 S at 2.89–3.29 Å
   Nb: 9 S at 2.49–2.70 Å
   S: 1 S at 2.05 Å, 1 to 2 Nb at 2.49–2.70 Å, 1 to 2 Na at 2.89–3.29 Å